Crystal structures (computed, machine-learned potential, ±0.03 eV per atom)

### Li4Cu3Ti2V3O16
Space group P1 (No. 1), 28 atoms in the conventional cell
Cell: a = 5.754 Å, b = 5.858 Å, c = 9.560 Å, α = 93.10 °, β = 90.42 °, γ = 118.80 °
Li ×1 at 0.3242 0.6873 0.9154; neighbours 4 O at 1.97–2.03 Å
Li ×1 at 0.0089 0.0090 0.9956; neighbours 4 O at 1.83–1.93 Å
Li ×1 at 0.9921 0.9913 0.4821; neighbours 4 O at 1.82–2.02 Å
Li ×1 at 0.6634 0.2981 0.4052; neighbours 4 O at 1.90–1.98 Å
Ti ×1 at 0.3547 0.7154 0.4855; neighbours 6 O at 1.80–2.37 Å
Ti ×1 at 0.6647 0.3267 0.0066; neighbours 6 O at 1.78–2.31 Å
V ×1 at 0.8202 0.1744 0.7295; neighbours 6 O at 1.74–2.16 Å, 1 V at 2.86 Å
V ×1 at 0.1934 0.3500 0.2396; neighbours 6 O at 1.70–2.22 Å
V ×1 at 0.3367 0.2173 0.7160; neighbours 6 O at 1.68–2.16 Å, 1 V at 2.86 Å
Cu ×1 at 0.6663 0.8298 0.1998; neighbours 6 O at 1.92–2.45 Å
Cu ×1 at 0.1655 0.8216 0.2023; neighbours 6 O at 1.91–2.40 Å
Cu ×1 at 0.8412 0.6708 0.7011; neighbours 6 O at 1.92–2.34 Å
O ×1 at 0.6767 0.8550 0.5932; neighbours 1 Ti at 1.89 Å, 1 Li at 1.94 Å, 1 V at 2.03 Å, 1 Cu at 2.05 Å
O ×1 at 0.4772 0.9383 0.3457; neighbours 1 Ti at 1.82 Å, 1 Li at 1.90 Å, 2 Cu at 2.03–2.06 Å
O ×1 at 0.3159 0.6239 0.1164; neighbours 1 V at 1.89 Å, 2 Cu at 1.91 Å, 1 Li at 1.97 Å
O ×1 at 0.0109 0.0121 0.2928; neighbours 1 Li at 1.82 Å, 1 V at 1.84 Å, 2 Cu at 1.91 Å
O ×1 at 0.0115 0.0056 0.8037; neighbours 1 Li at 1.83 Å, 2 V at 1.91–1.95 Å, 1 Cu at 1.92 Å
O ×1 at 0.1896 0.8594 0.5854; neighbours 1 Ti at 1.80 Å, 1 Li at 1.94 Å, 1 Cu at 2.12 Å, 1 V at 2.16 Å
O ×1 at 0.4627 0.4661 0.3522; neighbours 1 V at 1.70 Å, 1 Li at 1.92 Å, 1 Ti at 2.20 Å, 1 Cu at 2.45 Å
O ×1 at 0.0307 0.4680 0.3535; neighbours 1 V at 1.76 Å, 1 Li at 1.93 Å, 1 Ti at 2.08 Å, 1 Cu at 2.40 Å
O ×1 at 0.8392 0.6742 0.0770; neighbours 1 Ti at 1.86 Å, 1 Li at 1.93 Å, 2 Cu at 1.99 Å
O ×1 at 0.1693 0.3255 0.6052; neighbours 2 V at 1.76–2.16 Å, 1 Li at 2.02 Å, 1 Ti at 2.37 Å
O ×1 at 0.9614 0.4652 0.8328; neighbours 1 V at 1.74 Å, 1 Li at 1.98 Å, 1 Cu at 2.11 Å, 1 Ti at 2.28 Å
O ×1 at 0.4731 0.4627 0.8407; neighbours 1 V at 1.68 Å, 1 Li at 1.99 Å, 1 Ti at 2.31 Å, 1 Cu at 2.34 Å
O ×1 at 0.6416 0.3178 0.6119; neighbours 2 V at 1.87–1.99 Å, 1 Cu at 1.96 Å, 1 Li at 1.98 Å
O ×1 at 0.8481 0.1954 0.0892; neighbours 1 Ti at 1.78 Å, 1 Li at 1.93 Å, 1 Cu at 2.21 Å, 1 V at 2.22 Å
O ×1 at 0.5121 0.0438 0.8357; neighbours 2 V at 1.89–2.11 Å, 1 Li at 2.03 Å, 1 Ti at 2.11 Å
O ×1 at 0.3489 0.1952 0.0939; neighbours 1 Ti at 1.83 Å, 1 Li at 1.93 Å, 1 V at 2.06 Å, 1 Cu at 2.24 Å
Volume 281.8 Å³ per formula unit, formation energy -62.02 eV per formula unit

### Cs2NaTiF6
Space group P-1 (No. 2), 20 atoms in the conventional cell
Cell: a = 6.236 Å, b = 6.248 Å, c = 10.700 Å, α = 90.75 °, β = 105.70 °, γ = 119.59 °
Cs ×2 at 0.4391 0.7170 0.1550; neighbours 12 F at 3.07–3.42 Å
Cs ×2 at 0.7463 0.8764 0.6178; neighbours 12 F at 3.11–3.22 Å
Na ×2 at 0.7997 0.4001 0.2088; neighbours 6 F at 2.20–2.42 Å
Ti ×1 at 0.0000 0.0000 0.0000; neighbours 6 F at 1.93–2.00 Å
Ti ×1 at 0.0000 0.5000 0.5000; neighbours 6 F at 1.92–2.00 Å
F ×2 at 0.3772 0.1856 0.1069; neighbours 1 Ti at 2.00 Å, 1 Na at 2.20 Å, 4 Cs at 3.17–3.26 Å
F ×2 at 0.9295 0.1852 0.1120; neighbours 1 Ti at 1.93 Å, 1 Na at 2.24 Å, 4 Cs at 3.18–3.42 Å
F ×2 at 0.9260 0.7325 0.1112; neighbours 1 Ti at 2.00 Å, 1 Na at 2.22 Å, 4 Cs at 3.15–3.34 Å
F ×2 at 0.7901 0.3970 0.6144; neighbours 1 Ti at 1.92 Å, 1 Na at 2.42 Å, 4 Cs at 3.10–3.17 Å
F ×2 at 0.2265 0.3949 0.6176; neighbours 1 Ti at 2.00 Å, 1 Na at 2.33 Å, 4 Cs at 3.08–3.15 Å
F ×2 at 0.7747 0.1681 0.3808; neighbours 1 Ti at 2.00 Å, 1 Na at 2.35 Å, 4 Cs at 3.07–3.13 Å
Volume 171.8 Å³ per formula unit, formation energy -33.44 eV per formula unit